Relaxed crystal structures (calculated, machine-learned potential, ±0.03 eV per atom)

MoWTe2Se2
Space group P3m1 (No. 156), 12 atoms in the conventional cell
Cell: a = 3.394 Å, c = 36.187 Å
Te ×1 at 0.3333 0.6667 0.3342; neighbours 3 W at 2.70 Å
Te ×1 at 0.3333 0.6667 0.7055; neighbours 3 W at 2.70 Å
Te ×1 at 0.3333 0.6667 0.2317; neighbours 3 W at 2.70 Å
Te ×1 at 0.3333 0.6667 0.6031; neighbours 3 W at 2.70 Å
Mo ×1 at 0.3333 0.6667 0.0972; neighbours 6 Se at 2.55 Å
Mo ×1 at 0.3333 0.6667 0.4685; neighbours 6 Se at 2.55 Å
W ×1 at 0.6667 0.3333 0.2829; neighbours 6 Te at 2.70 Å, 6 W at 3.39 Å
W ×1 at 0.6667 0.3333 0.6543; neighbours 6 Te at 2.70 Å, 6 W at 3.39 Å
Se ×1 at 0.6667 0.3333 0.0522; neighbours 3 Mo at 2.55 Å
Se ×1 at 0.6667 0.3333 0.4235; neighbours 3 Mo at 2.55 Å
Se ×1 at 0.6667 0.3333 0.1422; neighbours 3 Mo at 2.55 Å
Se ×1 at 0.6667 0.3333 0.5135; neighbours 3 Mo at 2.55 Å
Volume 180.5 Å³ per formula unit, formation energy -2.38 eV per formula unit

---

Mo3WTe4Se4
Space group P3m1 (No. 156), 12 atoms in the conventional cell
Cell: a = 3.388 Å, c = 36.243 Å
Te ×1 at 0.0000 0.0000 0.3393; neighbours 3 Mo at 2.69 Å
Te ×1 at 0.3333 0.6667 0.0409; neighbours 3 Mo at 2.69 Å
Te ×1 at 0.3333 0.6667 0.1430; neighbours 3 Mo at 2.69 Å
Te ×1 at 0.0000 0.0000 0.2371; neighbours 3 Mo at 2.69 Å
Mo ×1 at 0.0000 0.0000 0.0919; neighbours 6 Te at 2.69 Å, 6 Mo at 3.39 Å
Mo ×1 at 0.0000 0.0000 0.4736; neighbours 6 Se at 2.55 Å
Mo ×1 at 0.3333 0.6667 0.2882; neighbours 6 Te at 2.69 Å, 6 Mo at 3.39 Å
W ×1 at 0.3333 0.6667 0.6493; neighbours 6 Se at 2.55 Å
Se ×1 at 0.0000 0.0000 0.6943; neighbours 3 W at 2.55 Å
Se ×1 at 0.3333 0.6667 0.4286; neighbours 3 Mo at 2.55 Å
Se ×1 at 0.3333 0.6667 0.5185; neighbours 3 Mo at 2.55 Å
Se ×1 at 0.0000 0.0000 0.6042; neighbours 3 W at 2.55 Å
Volume 360.3 Å³ per formula unit, formation energy -5.60 eV per formula unit

---

MoWTeSe3
Space group P3m1 (No. 156), 12 atoms in the conventional cell
Cell: a = 3.334 Å, c = 35.897 Å
Te ×1 at 0.3333 0.6667 0.4148; neighbours 3 W at 2.69 Å
Te ×1 at 0.3333 0.6667 0.5195; neighbours 3 W at 2.69 Å
Mo ×1 at 0.0000 0.0000 0.1003; neighbours 6 Se at 2.53 Å
Mo ×1 at 0.3333 0.6667 0.2785; neighbours 6 Se at 2.53 Å
W ×1 at 0.0000 0.0000 0.4672; neighbours 6 Te at 2.69 Å, 6 W at 3.33 Å
W ×1 at 0.3333 0.6667 0.6570; neighbours 6 Se at 2.54 Å
Se ×1 at 0.0000 0.0000 0.3243; neighbours 3 Mo at 2.53 Å
Se ×1 at 0.0000 0.0000 0.7030; neighbours 3 W at 2.54 Å
Se ×1 at 0.3333 0.6667 0.0545; neighbours 3 Mo at 2.53 Å
Se ×1 at 0.3333 0.6667 0.1462; neighbours 3 Mo at 2.53 Å
Se ×1 at 0.0000 0.0000 0.2326; neighbours 3 Mo at 2.53 Å
Se ×1 at 0.0000 0.0000 0.6110; neighbours 3 W at 2.54 Å
Volume 172.8 Å³ per formula unit, formation energy -3.18 eV per formula unit

---

MoW3Te2Se6
Space group P3m1 (No. 156), 12 atoms in the conventional cell
Cell: a = 3.333 Å, c = 35.978 Å
Te ×1 at 0.6667 0.3333 0.3358; neighbours 3 W at 2.69 Å
Te ×1 at 0.6667 0.3333 0.2313; neighbours 3 W at 2.69 Å
Mo ×1 at 0.6667 0.3333 0.0950; neighbours 6 Se at 2.53 Å
W ×1 at 0.6667 0.3333 0.4726; neighbours 6 Se at 2.54 Å
W ×1 at 0.0000 0.0000 0.2835; neighbours 6 Te at 2.69 Å, 6 W at 3.33 Å
W ×1 at 0.0000 0.0000 0.6517; neighbours 6 Se at 2.54 Å
Se ×1 at 0.6667 0.3333 0.6976; neighbours 3 W at 2.54 Å
Se ×1 at 0.0000 0.0000 0.0493; neighbours 3 Mo at 2.53 Å
Se ×1 at 0.0000 0.0000 0.4266; neighbours 3 W at 2.54 Å
Se ×1 at 0.0000 0.0000 0.1409; neighbours 3 Mo at 2.53 Å
Se ×1 at 0.0000 0.0000 0.5185; neighbours 3 W at 2.54 Å
Se ×1 at 0.6667 0.3333 0.6058; neighbours 3 W at 2.54 Å
Volume 346.0 Å³ per formula unit, formation energy -5.97 eV per formula unit

---

MoWTe2Se2
Space group P3m1 (No. 156), 12 atoms in the conventional cell
Cell: a = 3.390 Å, c = 35.571 Å
Te ×1 at 0.0000 0.0000 0.7065; neighbours 3 W at 2.69 Å
Te ×1 at 0.3333 0.6667 0.0446; neighbours 3 Mo at 2.69 Å
Te ×1 at 0.3333 0.6667 0.1485; neighbours 3 Mo at 2.69 Å
Te ×1 at 0.0000 0.0000 0.6022; neighbours 3 W at 2.70 Å
Mo ×1 at 0.0000 0.0000 0.0965; neighbours 6 Te at 2.69 Å, 6 Mo at 3.39 Å
Mo ×1 at 0.0000 0.0000 0.4654; neighbours 6 Se at 2.55 Å
W ×1 at 0.3333 0.6667 0.2865; neighbours 6 Se at 2.55 Å
W ×1 at 0.3333 0.6667 0.6544; neighbours 6 Te at 2.69 Å, 6 W at 3.39 Å
Se ×1 at 0.0000 0.0000 0.3324; neighbours 3 W at 2.55 Å
Se ×1 at 0.3333 0.6667 0.4197; neighbours 3 Mo at 2.55 Å
Se ×1 at 0.3333 0.6667 0.5112; neighbours 3 Mo at 2.55 Å
Se ×1 at 0.0000 0.0000 0.2406; neighbours 3 W at 2.55 Å
Volume 177.0 Å³ per formula unit, formation energy -2.48 eV per formula unit

---

MoW3Te2Se6
Space group P3m1 (No. 156), 12 atoms in the conventional cell
Cell: a = 3.334 Å, c = 35.289 Å
Te ×1 at 0.3333 0.6667 0.7102; neighbours 3 W at 2.69 Å
Te ×1 at 0.3333 0.6667 0.6038; neighbours 3 W at 2.69 Å
Mo ×1 at 0.3333 0.6667 0.0997; neighbours 6 Se at 2.53 Å
W ×1 at 0.3333 0.6667 0.4642; neighbours 6 Se at 2.54 Å
W ×1 at 0.6667 0.3333 0.2820; neighbours 6 Se at 2.54 Å
W ×1 at 0.6667 0.3333 0.6571; neighbours 6 Te at 2.69 Å, 6 W at 3.33 Å
Se ×1 at 0.3333 0.6667 0.3288; neighbours 3 W at 2.54 Å
Se ×1 at 0.6667 0.3333 0.0531; neighbours 3 Mo at 2.53 Å
Se ×1 at 0.6667 0.3333 0.4174; neighbours 3 W at 2.54 Å
Se ×1 at 0.6667 0.3333 0.1464; neighbours 3 Mo at 2.53 Å
Se ×1 at 0.6667 0.3333 0.5110; neighbours 3 W at 2.54 Å
Se ×1 at 0.3333 0.6667 0.2351; neighbours 3 W at 2.54 Å
Volume 339.7 Å³ per formula unit, formation energy -5.95 eV per formula unit